Relaxed crystal structures (calculated, ±0.03 eV/atom)

### Sr2Cu2TeBr2O6
Space group P2_1/c (No. 14), 26 atoms in the conventional cell
Cell: a = 9.386 Å, b = 5.171 Å, c = 9.343 Å, β = 95.13 °
Sr ×4; neighbours 4 O at 2.46–2.77 Å, 4 Br at 3.06–3.65 Å
Cu ×4; neighbours 5 O at 1.93–2.36 Å, 1 Br at 2.97 Å
Te ×2; neighbours 6 O at 1.91–1.93 Å
Br ×4; neighbours 1 Cu at 2.97 Å, 4 Sr at 3.06–3.65 Å
O ×4; neighbours 1 Te at 1.91 Å, 2 Cu at 1.96–2.36 Å, 1 Sr at 2.46 Å
O ×4; neighbours 1 Te at 1.93 Å, 1 Cu at 1.98 Å, 2 Sr at 2.64–2.77 Å
O ×4; neighbours 2 Cu at 1.93–2.01 Å, 1 Te at 1.93 Å, 1 Sr at 2.58 Å
Volume 225.8 Å³ per formula unit, formation energy -1.788 eV/atom

### Cu2Te2Br2O5
Space group P-4 (No. 81), 22 atoms in the conventional cell
Cell: a = 7.771 Å, c = 6.339 Å
Cu ×4; neighbours 3 O at 1.94–1.99 Å, 1 Br at 2.36 Å
Te ×4; neighbours 3 O at 1.87–1.93 Å
Br ×4; neighbours 1 Cu at 2.36 Å
O ×4; neighbours 1 Te at 1.90 Å, 2 Cu at 1.96–1.99 Å
O ×4; neighbours 1 Te at 1.87 Å, 1 Cu at 1.94 Å
O ×2; neighbours 2 Te at 1.93 Å
Volume 191.4 Å³ per formula unit, formation energy -0.913 eV/atom
Same arrangement of atoms: Cu2Te2Cl2O5